Crystal structures (calculated, machine-learned potential, ±0.05 eV per atom)

### VAl10
Space group Fd-3m (No. 227), 176 atoms in the conventional cell, origin choice 2
Cell: a = 14.382 Å
Al ×16 at 0.0000 0.0000 0.0000
Al ×48 at 0.8750 0.0147 0.3750
Al ×96 at 0.1777 0.4399 0.9399
V ×16 at 0.0000 0.0000 0.5000
Volume 185.9 Å³ per formula unit, formation energy -1.09 eV per formula unit

### V3Al
Space group Pm-3n (No. 223), 8 atoms in the conventional cell
Cell: a = 4.819 Å
Al ×2 at 0.5000 0.5000 0.5000
V ×6 at 0.7500 0.5000 0.0000
Volume 55.9 Å³ per formula unit, formation energy -0.58 eV per formula unit

### V2WAl
Space group Imm2 (No. 44), 8 atoms in the conventional cell
Cell: a = 3.195 Å, b = 4.272 Å, c = 8.446 Å
Al ×2 at 0.0000 0.5000 0.0016
V ×2 at 0.5000 0.5000 0.2620
V ×2 at 0.5000 0.0000 0.9981
W ×2 at 0.0000 0.0000 0.2384
Volume 57.6 Å³ per formula unit, formation energy -0.42 eV per formula unit

### V2WAl
Space group Immm (No. 71), 8 atoms in the conventional cell
Cell: a = 3.229 Å, b = 4.304 Å, c = 8.347 Å
Al ×2 at 0.0000 0.5000 0.5000
V ×4 at 0.0000 0.0000 0.7382
W ×2 at 0.0000 0.5000 0.0000
Volume 58.0 Å³ per formula unit, formation energy -0.28 eV per formula unit

### ZrVAl
Space group Amm2 (No. 38), 24 atoms in the conventional cell
Cell: a = 8.692 Å, b = 5.272 Å, c = 9.063 Å
Zr ×4 at 0.1879 0.0000 0.6668
Zr ×4 at 0.3158 0.0000 0.3301
Al ×4 at 0.2535 0.0000 0.0035
Al ×4 at 0.0000 0.2452 0.4143
V ×2 at 0.0000 0.0000 0.1705
V ×4 at 0.5000 0.7695 0.5860
V ×2 at 0.5000 0.0000 0.8282
Volume 51.9 Å³ per formula unit, formation energy -0.90 eV per formula unit

### WAl12
Space group Im-3 (No. 204), 26 atoms in the conventional cell
Cell: a = 7.546 Å
Al ×24 at 0.6864 0.8086 0.5000
W ×2 at 0.0000 0.0000 0.0000
Volume 214.8 Å³ per formula unit, formation energy -1.01 eV per formula unit